Crystal structures (computed, ±5 kJ/mol per atom)

YFe12
Space group I4/mmm (No. 139), 26 atoms in the conventional cell
Cell: a = 8.451 Å, c = 4.728 Å
Y ×2 at 0.5000 0.5000 0.5000; neighbours 20 Fe at 3.03–3.21 Å, 2 Y at 4.73 Å
Fe ×8 at 0.5000 0.8586 0.5000; neighbours 13 Fe at 2.39–2.91 Å, 1 Y at 3.03 Å
Fe ×8 at 0.2255 0.0000 0.5000; neighbours 10 Fe at 2.43–2.70 Å, 2 Y at 3.04 Å
Fe ×8 at 0.2500 0.2500 0.7500; neighbours 10 Fe at 2.36–2.59 Å, 2 Y at 3.21 Å
Volume 168.8 Å³ per formula unit, formation energy 23 kJ/mol
Same arrangement of atoms: ThMn12, ErMn12, SmFe12, DyMn12

AgBiI4O12
Space group Cc (No. 9), 144 atoms in the conventional cell
Cell: a = 31.446 Å, b = 5.572 Å, c = 12.701 Å, β = 90.56 °
Ag ×4 at 0.6367 0.2104 0.2836; neighbours 6 O at 2.34–2.75 Å
Ag ×4 at 0.5637 0.2659 0.8698; neighbours 6 O at 2.38–2.71 Å
Bi ×4 at 0.5202 0.2813 0.1656; neighbours 8 O at 2.33–2.54 Å
Bi ×4 at 0.7268 0.6849 0.1657; neighbours 8 O at 2.35–2.57 Å
I ×4 at 0.9440 0.2563 0.2586; neighbours 3 O at 1.80–1.83 Å
I ×4 at 0.9047 0.8127 0.0282; neighbours 3 O at 1.80–1.83 Å
I ×4 at 0.5018 0.8000 0.9567; neighbours 4 O at 1.81–2.45 Å
I ×4 at 0.6073 0.7520 0.1242; neighbours 3 O at 1.82–1.83 Å
I ×4 at 0.6650 0.2989 0.9635; neighbours 3 O at 1.80–1.83 Å
I ×4 at 0.8044 0.2371 0.0664; neighbours 3 O at 1.81–1.83 Å
I ×4 at 0.8437 0.6799 0.2961; neighbours 3 O at 1.80–1.83 Å
I ×4 at 0.7457 0.2009 0.3714; neighbours 4 O at 1.80–2.44 Å
O ×4 at 0.9892 0.0627 0.2918; neighbours 1 I at 1.83 Å, 1 Bi at 2.45 Å, 1 Ag at 2.71 Å
O ×4 at 0.9470 0.4512 0.3719; neighbours 2 I at 1.80–2.45 Å
O ×4 at 0.9706 0.4465 0.1627; neighbours 1 I at 1.82 Å, 1 Bi at 2.43 Å
O ×4 at 0.9525 0.9404 0.0887; neighbours 1 I at 1.83 Å, 1 Bi at 2.50 Å
O ×4 at 0.8668 0.9704 0.1085; neighbours 1 I at 1.80 Å
O ×4 at 0.9035 0.9909 0.9097; neighbours 1 I at 1.80 Å
O ×4 at 0.5375 0.6067 0.0322; neighbours 1 I at 1.82 Å, 1 Bi at 2.54 Å
O ×4 at 0.5208 0.0902 0.0022; neighbours 1 I at 1.82 Å, 1 Bi at 2.33 Å, 1 Ag at 2.38 Å
O ×4 at 0.5342 0.8292 0.8402; neighbours 1 I at 1.81 Å, 1 Bi at 2.34 Å, 1 Ag at 2.63 Å
O ×4 at 0.5847 0.5217 0.2102; neighbours 1 I at 1.83 Å, 2 Ag at 2.44–2.55 Å, 1 Bi at 2.49 Å
O ×4 at 0.5782 0.0012 0.1807; neighbours 1 I at 1.82 Å, 1 Bi at 2.41 Å, 1 Ag at 2.53 Å
O ×4 at 0.6549 0.8247 0.2021; neighbours 1 I at 1.83 Å, 1 Bi at 2.44 Å, 1 Ag at 2.46 Å
O ×4 at 0.6685 0.3982 0.1004; neighbours 1 I at 1.83 Å, 1 Bi at 2.56 Å, 1 Ag at 2.75 Å
O ×4 at 0.6290 0.0484 0.9727; neighbours 1 I at 1.80 Å, 1 Ag at 2.71 Å
O ×4 at 0.6254 0.5104 0.9185; neighbours 1 I at 1.80 Å, 2 Ag at 2.34–2.45 Å
O ×4 at 0.7596 0.4359 0.0351; neighbours 1 I at 1.83 Å, 1 Bi at 2.40 Å
O ×4 at 0.8008 0.0553 0.9487; neighbours 2 I at 1.81–2.44 Å
O ×4 at 0.7780 0.0449 0.1603; neighbours 1 I at 1.81 Å, 1 Bi at 2.57 Å
O ×4 at 0.7951 0.5507 0.2397; neighbours 1 I at 1.83 Å, 1 Bi at 2.45 Å
O ×4 at 0.8806 0.5199 0.2135; neighbours 1 I at 1.81 Å
O ×4 at 0.8462 0.5046 0.4148; neighbours 1 I at 1.80 Å
O ×4 at 0.7097 0.4057 0.3004; neighbours 1 I at 1.84 Å, 1 Bi at 2.38 Å, 1 Ag at 2.55 Å
O ×4 at 0.7250 0.9259 0.3175; neighbours 1 I at 1.80 Å, 1 Bi at 2.35 Å
O ×4 at 0.7136 0.1733 0.4889; neighbours 1 I at 1.82 Å, 1 Bi at 2.41 Å
Volume 278.2 Å³ per formula unit, formation energy −835 kJ/mol

Al2O3
Space group P1 (No. 1), 100 atoms in the conventional cell
Cell: a = 10.003 Å, b = 10.089 Å, c = 10.842 Å, α = 94.61 °, β = 92.99 °, γ = 92.12 °
Al: neighbours 4 to 6 O at 1.68–2.27 Å
O: neighbours 2 to 4 Al at 1.68–2.27 Å
Volume 54.4 Å³ per formula unit, formation energy −1548 kJ/mol

* * *

Crystal structure (±1.2 kcal/mol per atom)

TaH9N3F5
Space group P2_1/c (No. 14), 72 atoms in the conventional cell
Cell: a = 5.104 Å, b = 11.614 Å, c = 10.113 Å, β = 93.91 °
Ta ×4 at 0.4579 0.3664 0.2686; neighbours 5 F at 1.94–2.01 Å, 3 N at 2.26–2.28 Å
H ×4 at 0.0180 0.4712 0.1452; neighbours 1 N at 1.02 Å
H ×4 at 0.2680 0.5182 0.0637; neighbours 1 N at 1.02 Å
H ×4 at 0.2080 0.5756 0.2066; neighbours 1 N at 1.02 Å
H ×4 at 0.5508 0.3918 0.5430; neighbours 1 N at 1.02 Å
H ×4 at 0.6872 0.2682 0.5125; neighbours 1 N at 1.02 Å
H ×4 at 0.8341 0.3882 0.4756; neighbours 1 N at 1.02 Å
H ×4 at 0.3331 0.1349 0.3069; neighbours 1 N at 1.02 Å
H ×4 at 0.0813 0.2182 0.3275; neighbours 1 N at 1.02 Å
H ×4 at 0.2956 0.1974 0.4534; neighbours 1 N at 1.02 Å
N ×4 at 0.2065 0.5005 0.1552; neighbours 3 H at 1.02 Å, 1 Ta at 2.28 Å
N ×4 at 0.6556 0.3490 0.4762; neighbours 3 H at 1.02 Å, 1 Ta at 2.28 Å
N ×4 at 0.2759 0.2075 0.3533; neighbours 3 H at 1.02 Å, 1 Ta at 2.26 Å
F ×4 at 0.1822 0.4168 0.3780; neighbours 1 Ta at 1.94 Å
F ×4 at 0.6269 0.5122 0.3195; neighbours 1 Ta at 1.95 Å
F ×4 at 0.6531 0.4074 0.1086; neighbours 1 Ta at 2.01 Å
F ×4 at 0.2494 0.2847 0.1307; neighbours 1 Ta at 1.94 Å
F ×4 at 0.7299 0.2481 0.2590; neighbours 1 Ta at 1.96 Å
Volume 149.5 Å³ per formula unit, formation energy -594 kcal/mol